# Relaxed crystal structures (computed, from a machine-learned potential, ±0.03 eV per atom)

### Na4CO4
Space group R3m (No. 160), 27 atoms in the conventional cell
Cell: a = 6.777 Å, c = 8.059 Å
Na ×9 at 0.3002 0.1501 0.6852; neighbours 6 O at 2.39–2.57 Å
Na ×3 at 0.0000 0.0000 0.1991; neighbours 7 O at 2.27–2.65 Å
C ×3 at 0.0000 0.0000 0.9105; neighbours 3 O at 1.29 Å
O ×9 at 0.7766 0.5532 0.2451; neighbours 1 C at 1.29 Å, 6 Na at 2.41–2.65 Å
O ×3 at 0.0000 0.0000 0.4813; neighbours 7 Na at 2.27–2.41 Å
Volume 106.8 Å³ per formula unit, formation energy −14.63 eV per formula unit

---

### Na2CO5
Space group P1 (No. 1), 8 atoms in the conventional cell
Cell: a = 4.120 Å, b = 4.841 Å, c = 5.652 Å, α = 99.55 °, β = 104.28 °, γ = 107.46 °
Na ×1 at 0.9702 0.4205 0.0839; neighbours 7 O at 2.31–2.71 Å
Na ×1 at 0.1202 0.0600 0.6333; neighbours 8 O at 2.29–2.97 Å
C ×1 at 0.4391 0.6735 0.7468; neighbours 3 O at 1.29 Å
O ×1 at 0.2384 0.9956 0.2009; neighbours 1 O at 1.20 Å, 3 Na at 2.57–2.71 Å
O ×1 at 0.5599 0.0971 0.2875; neighbours 1 O at 1.20 Å, 3 Na at 2.57–2.97 Å
O ×1 at 0.1917 0.5453 0.5319; neighbours 1 C at 1.29 Å, 3 Na at 2.37–2.58 Å
O ×1 at 0.6494 0.9469 0.7902; neighbours 1 C at 1.29 Å, 3 Na at 2.29–2.40 Å
O ×1 at 0.4653 0.5292 0.9196; neighbours 1 C at 1.29 Å, 3 Na at 2.31–2.40 Å
Volume 100.7 Å³ per formula unit, formation energy −11.14 eV per formula unit

---

### Na4CO4
Space group C2 (No. 5), 18 atoms in the conventional cell
Cell: a = 9.016 Å, b = 5.224 Å, c = 5.380 Å, β = 116.81 °
Na ×4 at 0.6590 0.4039 0.0343; neighbours 4 O at 2.17–2.33 Å
Na ×4 at 0.8668 0.3567 0.6134; neighbours 6 O at 2.28–3.02 Å
C ×2 at 0.0000 0.7755 0.5000; neighbours 4 O at 1.40–1.42 Å
O ×4 at 0.5826 0.4274 0.3866; neighbours 1 C at 1.40 Å, 5 Na at 2.29–3.02 Å
O ×4 at 0.8843 0.6154 0.2873; neighbours 1 C at 1.42 Å, 5 Na at 2.17–2.85 Å
Volume 113.1 Å³ per formula unit, formation energy −14.88 eV per formula unit

---

### Na3CPO11
Space group P2_1/c (No. 14), 64 atoms in the conventional cell
Cell: a = 8.073 Å, b = 16.862 Å, c = 8.039 Å, β = 103.80 °
Na ×4 at 0.4840 0.2499 0.7161; neighbours 6 O at 2.23–2.80 Å
Na ×4 at 0.9348 0.2498 0.3113; neighbours 5 O at 2.21–2.90 Å
Na ×4 at 0.2860 0.6220 0.4698; neighbours 5 O at 2.24–2.77 Å
P ×4 at 0.7088 0.3823 0.0052; neighbours 3 O at 1.46–1.49 Å
C ×4 at 0.3455 0.4397 0.7070; neighbours 2 O at 1.16 Å
O ×4 at 0.1064 0.1201 0.5196; neighbours 1 O at 1.20 Å, 1 Na at 2.90 Å
O ×4 at 0.7086 0.3319 0.1561; neighbours 1 P at 1.48 Å, 2 Na at 2.39–2.42 Å
O ×4 at 0.2348 0.1313 0.6289; neighbours 1 O at 1.20 Å, 1 Na at 2.80 Å
O ×4 at 0.9397 0.0123 0.2148; neighbours 1 O at 1.21 Å, 1 Na at 2.77 Å
O ×4 at 0.3484 0.4940 0.6192; neighbours 1 C at 1.16 Å, 1 Na at 2.46 Å
O ×4 at 0.2970 0.9688 0.4845; neighbours 1 P at 1.46 Å
O ×4 at 0.3429 0.3841 0.7911; neighbours 1 C at 1.16 Å, 1 Na at 2.67 Å
O ×4 at 0.0226 0.4510 0.3446; neighbours 1 O at 1.21 Å
O ×4 at 0.7169 0.3427 0.8421; neighbours 1 P at 1.49 Å, 3 Na at 2.41–2.57 Å
O ×4 at 0.9527 0.1962 0.0650; neighbours 3 Na at 2.21–2.26 Å
O ×4 at 0.4722 0.1931 0.9638; neighbours 3 Na at 2.23–2.24 Å
Volume 265.7 Å³ per formula unit, formation energy −18.02 eV per formula unit

---

### NaPrCPO7
Space group P2_1 (No. 4), 22 atoms in the conventional cell
Cell: a = 4.758 Å, b = 6.665 Å, c = 8.560 Å, β = 94.05 °
Na ×2 at 0.8681 0.8707 0.2983; neighbours 6 O at 2.33–2.58 Å
Pr ×2 at 0.3157 0.3462 0.2069; neighbours 8 O at 2.24–2.52 Å
P ×2 at 0.2919 0.8444 0.0582; neighbours 4 O at 1.52–1.54 Å
C ×2 at 0.3867 0.1354 0.4856; neighbours 3 O at 1.26–1.31 Å
O ×2 at 0.6000 0.5562 0.3802; neighbours 1 C at 1.26 Å, 1 Pr at 2.39 Å, 1 Na at 2.58 Å
O ×2 at 0.1690 0.2491 0.4436; neighbours 1 C at 1.31 Å, 1 Pr at 2.28 Å, 1 Na at 2.37 Å
O ×2 at 0.5709 0.1177 0.3855; neighbours 1 C at 1.27 Å, 1 Na at 2.33 Å, 1 Pr at 2.42 Å
O ×2 at 0.1924 0.6641 0.1501; neighbours 1 P at 1.53 Å, 1 Pr at 2.24 Å, 1 Na at 2.48 Å
O ×2 at 0.1894 0.0299 0.1411; neighbours 1 P at 1.52 Å, 1 Pr at 2.25 Å, 1 Na at 2.36 Å
O ×2 at 0.8086 0.3384 0.1174; neighbours 1 P at 1.54 Å, 2 Pr at 2.48–2.52 Å
O ×2 at 0.6154 0.8466 0.0536; neighbours 1 P at 1.54 Å, 1 Pr at 2.28 Å, 1 Na at 2.35 Å
Volume 135.4 Å³ per formula unit, formation energy −26.85 eV per formula unit

---

### Na2CSbPO7
Space group P2_1/m (No. 11), 24 atoms in the conventional cell
Cell: a = 5.414 Å, b = 6.673 Å, c = 9.310 Å, β = 92.17 °
Na ×4 at 0.7243 0.4885 0.7860; neighbours 6 O at 2.30–2.76 Å
Sb ×2 at 0.1692 0.7500 0.6213; neighbours 5 O at 2.06–2.37 Å
P ×2 at 0.2395 0.2500 0.6089; neighbours 4 O at 1.49–1.58 Å
C ×2 at 0.2328 0.7500 0.9053; neighbours 3 O at 1.23–1.34 Å
O ×2 at 0.7749 0.2500 0.9626; neighbours 1 C at 1.23 Å, 2 Na at 2.30 Å
O ×2 at 0.0253 0.7500 0.8226; neighbours 1 C at 1.34 Å, 1 Sb at 2.06 Å, 2 Na at 2.40 Å
O ×2 at 0.4305 0.7500 0.8315; neighbours 1 C at 1.29 Å, 1 Sb at 2.37 Å, 2 Na at 2.41 Å
O ×4 at 0.0969 0.0659 0.6627; neighbours 1 P at 1.54 Å, 1 Sb at 2.18 Å, 1 Na at 2.39 Å
O ×2 at 0.7942 0.7500 0.5609; neighbours 1 P at 1.58 Å, 1 Sb at 2.09 Å, 2 Na at 2.76 Å
O ×2 at 0.5073 0.2500 0.6539; neighbours 1 P at 1.49 Å, 2 Na at 2.31 Å
Volume 168.1 Å³ per formula unit, formation energy −24.73 eV per formula unit